## Relaxed crystal structures (computed, from a machine-learned potential, ±3 kJ/mol per atom)

### RhReN5Cl7
Space group P2_1/m (No. 11), 56 atoms in the conventional cell
Cell: a = 10.636 Å, b = 7.764 Å, c = 14.557 Å, β = 104.95 °
Re ×2; neighbours 6 Cl at 2.25–2.30 Å
Re ×2; neighbours 6 Cl at 2.26–2.30 Å
Rh ×2; neighbours 5 N at 1.68–2.08 Å, 1 Cl at 2.45 Å
Rh ×2; neighbours 5 N at 1.68–2.06 Å, 1 Cl at 2.43 Å
N ×4; neighbours 1 Rh at 2.01 Å
N ×4; neighbours 1 Rh at 2.04 Å
N ×2; neighbours 1 Rh at 1.68 Å
N ×2; neighbours 1 Rh at 1.68 Å
N ×4; neighbours 1 Rh at 2.08 Å
N ×2; neighbours 1 Rh at 2.05 Å
N ×2; neighbours 1 Rh at 2.06 Å
Cl ×2; neighbours 1 Rh at 2.45 Å
Cl ×2; neighbours 1 Re at 2.27 Å
Cl ×2; neighbours 1 Rh at 2.43 Å
Cl ×2; neighbours 1 Re at 2.27 Å
Cl ×4; neighbours 1 Re at 2.26 Å
Cl ×2; neighbours 1 Re at 2.25 Å
Cl ×2; neighbours 1 Re at 2.28 Å
Cl ×2; neighbours 1 Re at 2.26 Å
Cl ×4; neighbours 1 Re at 2.26 Å
Cl ×4; neighbours 1 Re at 2.30 Å
Cl ×2; neighbours 1 Re at 2.30 Å
Volume 290.3 Å³ per formula unit, formation energy 1658 kJ/mol

### RuReN5Cl7
Space group P1 (No. 1), 56 atoms in the conventional cell
Cell: a = 6.416 Å, b = 13.252 Å, c = 14.908 Å, α = 98.17 °, β = 95.27 °, γ = 92.81 °
Re ×1; neighbours 6 Cl at 2.24–2.61 Å
Re ×1; neighbours 6 Cl at 2.26–2.30 Å
Re ×1; neighbours 6 Cl at 2.26–2.29 Å
Re ×1; neighbours 6 Cl at 2.27–2.30 Å
Ru ×1; neighbours 3 N at 1.63–2.03 Å, 2 Cl at 2.26–2.46 Å
Ru ×1; neighbours 4 N at 1.67–2.15 Å, 1 Cl at 2.47 Å
Ru ×1; neighbours 3 N at 1.71–1.76 Å, 1 Cl at 2.25 Å
Ru ×1; neighbours 3 N at 1.67–1.94 Å, 1 Cl at 2.24 Å
N ×1; neighbours 2 Ru at 1.77–2.15 Å
N ×1; neighbours 1 Ru at 1.67 Å
N ×1; neighbours 1 N at 1.14 Å
N ×1; neighbours 1 N at 1.14 Å
N ×1; neighbours 1 N at 1.23 Å, 1 Ru at 1.98 Å
N ×1; neighbours 1 N at 1.23 Å, 1 Ru at 2.03 Å
N ×1; neighbours 1 Ru at 1.67 Å
N ×1; neighbours 1 Ru at 1.71 Å
N ×1; neighbours 1 Ru at 1.76 Å
N ×1; neighbours 1 Ru at 1.68 Å
N ×1; neighbours 1 Ru at 1.75 Å
N ×1; neighbours 1 Cl at 1.64 Å, 1 Ru at 1.94 Å
N ×1; neighbours 2 N at 1.14–1.23 Å
N ×1; neighbours 2 N at 1.14–1.23 Å
N ×1; neighbours 1 N at 1.10 Å
N ×1; neighbours 1 N at 1.10 Å
N ×1; neighbours 1 N at 1.10 Å
N ×1; neighbours 1 N at 1.10 Å
N ×1; neighbours 1 Ru at 1.63 Å
N ×1; neighbours 1 Ru at 1.68 Å
Cl ×1; neighbours 1 Re at 2.28 Å
Cl ×1; neighbours 1 Re at 2.28 Å
Cl ×1; neighbours 1 Re at 2.29 Å
Cl ×1; neighbours 1 Re at 2.28 Å
Cl ×1; neighbours 1 Re at 2.27 Å
Cl ×1; neighbours 1 Re at 2.27 Å
Cl ×1; neighbours 1 Re at 2.30 Å
Cl ×1; neighbours 1 Re at 2.30 Å
Cl ×1; neighbours 1 Re at 2.26 Å
Cl ×1; neighbours 1 Re at 2.26 Å
Cl ×1; neighbours 1 Re at 2.27 Å
Cl ×1; neighbours 1 Re at 2.24 Å
Cl ×1; neighbours 1 Ru at 2.26 Å
Cl ×1; neighbours 2 Ru at 2.46 Å
Cl ×1; neighbours 1 Ru at 2.25 Å
Cl ×1; neighbours 1 Ru at 2.24 Å
Cl ×1; neighbours 1 Re at 2.28 Å
Cl ×1; neighbours 1 Re at 2.26 Å
Cl ×1; neighbours 1 Re at 2.27 Å
Cl ×1; neighbours 1 Re at 2.27 Å
Cl ×1; neighbours 1 Re at 2.28 Å
Cl ×1; neighbours 1 Re at 2.30 Å
Cl ×1; neighbours 1 N at 1.64 Å, 1 Re at 2.61 Å
Cl ×1; neighbours 1 Re at 2.29 Å
Cl ×1; neighbours 1 Re at 2.27 Å
Cl ×1; neighbours 1 Re at 2.28 Å
Cl ×1; neighbours 1 Re at 2.27 Å
Cl ×1; neighbours 1 Re at 2.28 Å
Volume 311.7 Å³ per formula unit, formation energy 402 kJ/mol

### Re2NS2Cl11
Space group C2/c (No. 15), 64 atoms in the conventional cell
Cell: a = 11.781 Å, b = 12.622 Å, c = 11.372 Å, β = 108.24 °
Re ×8; neighbours 6 Cl at 2.29–2.42 Å, 1 Re at 2.74 Å
S ×8; neighbours 1 N at 1.54 Å, 1 Cl at 2.00 Å
N ×4; neighbours 2 S at 1.54 Å
Cl ×8; neighbours 2 Re at 2.42 Å
Cl ×8; neighbours 1 S at 2.00 Å
Cl ×8; neighbours 1 Re at 2.29 Å
Cl ×4; neighbours 2 Re at 2.41 Å
Cl ×8; neighbours 1 Re at 2.30 Å
Cl ×8; neighbours 1 Re at 2.30 Å
Volume 401.5 Å³ per formula unit, formation energy -725 kJ/mol

### RuN6Cl3
Space group P1 (No. 1), 60 atoms in the conventional cell
Cell: a = 10.628 Å, b = 11.048 Å, c = 12.541 Å, α = 96.95 °, β = 106.47 °, γ = 116.72 °
Ru ×1; neighbours 4 N at 1.62–2.06 Å
Ru ×1; neighbours 4 N at 1.63–2.08 Å
Ru ×1; neighbours 4 N at 1.57–2.16 Å
Ru ×1; neighbours 4 N at 1.57–2.16 Å
Ru ×1; neighbours 6 N at 1.98–2.03 Å
Ru ×1; neighbours 5 N at 1.63–2.14 Å, 2 Cl at 2.99–3.09 Å
N ×1; neighbours 1 N at 1.23 Å, 1 Cl at 1.71 Å
N ×1; neighbours 1 N at 1.23 Å, 1 Cl at 1.70 Å
N ×1; neighbours 1 N at 1.23 Å, 1 Cl at 1.71 Å
N ×1; neighbours 1 N at 1.22 Å, 1 Cl at 1.71 Å
N ×1; neighbours 1 Cl at 1.69 Å, 1 Ru at 1.92 Å
N ×1; neighbours 1 Cl at 1.68 Å, 1 Ru at 1.87 Å
N ×1; neighbours 2 Cl at 1.75 Å, 1 Ru at 2.12 Å
N ×1; neighbours 2 Cl at 1.76 Å, 1 Ru at 2.14 Å
N ×1; neighbours 1 Cl at 1.57 Å, 1 Ru at 1.94 Å
N ×1; neighbours 1 Cl at 1.56 Å, 1 Ru at 1.94 Å
N ×1; neighbours 1 Cl at 1.55 Å, 1 Ru at 1.95 Å
N ×1; neighbours 1 Cl at 1.57 Å, 1 Ru at 1.94 Å
N ×1; neighbours 1 N at 1.10 Å
N ×1; neighbours 1 N at 1.10 Å
N ×1; neighbours 1 N at 1.10 Å
N ×1; neighbours 1 N at 1.10 Å
N ×1; neighbours 1 N at 1.10 Å, 1 Ru at 2.02 Å
N ×1; neighbours 1 N at 1.10 Å, 1 Ru at 2.03 Å
N ×1; neighbours 1 N at 1.10 Å, 1 Ru at 2.01 Å
N ×1; neighbours 1 N at 1.10 Å, 1 Ru at 2.02 Å
N ×1; neighbours 1 Cl at 1.73 Å, 1 Ru at 1.98 Å
N ×1; neighbours 1 Cl at 1.74 Å, 1 Ru at 1.99 Å
N ×1; neighbours 1 N at 1.11 Å, 1 Ru at 2.08 Å
N ×1; neighbours 1 Ru at 1.57 Å
N ×1; neighbours 1 Ru at 1.57 Å
N ×1; neighbours 1 N at 1.11 Å, 1 Ru at 2.07 Å
N ×1; neighbours 1 Ru at 1.63 Å
N ×1
N ×1; neighbours 1 N at 1.17 Å, 1 Ru at 2.06 Å
N ×1; neighbours 1 Ru at 1.63 Å
N ×1; neighbours 1 Ru at 1.62 Å
N ×1; neighbours 1 N at 1.17 Å, 1 Ru at 2.08 Å
N ×1; neighbours 1 N at 1.22 Å, 1 Cl at 1.76 Å, 1 Ru at 2.12 Å
N ×1; neighbours 1 N at 1.23 Å, 1 Cl at 1.74 Å, 1 Ru at 2.16 Å
N ×1; neighbours 1 N at 1.23 Å, 1 Cl at 1.75 Å, 1 Ru at 2.16 Å
N ×1; neighbours 1 N at 1.23 Å, 1 Cl at 1.75 Å, 1 Ru at 2.13 Å
Cl ×1; neighbours 1 N at 1.76 Å
Cl ×1; neighbours 1 N at 1.74 Å
Cl ×1; neighbours 1 N at 1.75 Å
Cl ×1; neighbours 1 N at 1.75 Å
Cl ×1; neighbours 2 N at 1.57 Å
Cl ×1; neighbours 2 N at 1.55 Å
Cl ×1; neighbours 1 N at 1.71 Å
Cl ×1; neighbours 1 N at 1.70 Å
Cl ×1; neighbours 1 N at 1.71 Å
Cl ×1; neighbours 1 N at 1.71 Å
Cl ×1; neighbours 1 N at 1.75 Å
Cl ×1; neighbours 1 N at 1.76 Å
Cl ×1; neighbours 1 N at 1.76 Å
Cl ×1; neighbours 1 N at 1.76 Å
Cl ×1; neighbours 1 N at 1.74 Å
Cl ×1; neighbours 1 N at 1.73 Å
Cl ×1; neighbours 1 N at 1.68 Å, 1 Ru at 3.09 Å
Cl ×1; neighbours 1 N at 1.69 Å, 1 Ru at 2.99 Å
Volume 201.2 Å³ per formula unit, formation energy 922 kJ/mol

### N2S3Cl2
Space group P2_1 (No. 4), 14 atoms in the conventional cell
Cell: a = 5.443 Å, b = 8.466 Å, c = 6.475 Å, β = 101.96 °
S ×2; neighbours 2 N at 1.54–1.62 Å
S ×2; neighbours 1 N at 1.62 Å, 1 S at 2.13 Å
S ×2; neighbours 1 N at 1.58 Å, 1 S at 2.13 Å, 1 Cl at 2.18 Å
N ×2; neighbours 2 S at 1.58–1.62 Å
N ×2; neighbours 2 S at 1.54–1.62 Å
Cl ×2; neighbours 1 S at 2.18 Å
Cl ×2
Volume 146.0 Å³ per formula unit, formation energy 179 kJ/mol

### N2S2Cl
Space group P2_1/c (No. 14), 40 atoms in the conventional cell
Cell: a = 9.269 Å, b = 6.521 Å, c = 13.160 Å, β = 113.92 °
S ×4; neighbours 2 N at 1.60 Å, 1 Cl at 2.14 Å
S ×4; neighbours 2 N at 1.60–1.63 Å, 1 S at 2.41 Å
S ×4; neighbours 2 N at 1.60–1.62 Å, 1 S at 2.41 Å
S ×4; neighbours 2 N at 1.57 Å, 1 Cl at 2.24 Å
N ×4; neighbours 2 S at 1.59–1.63 Å
N ×4; neighbours 2 S at 1.57–1.62 Å
N ×4; neighbours 2 S at 1.60 Å
N ×4; neighbours 2 S at 1.60 Å
Cl ×4; neighbours 1 S at 2.14 Å
Cl ×4; neighbours 1 S at 2.24 Å
Volume 90.9 Å³ per formula unit, formation energy 231 kJ/mol

### NSCl
Space group P2_1/m (No. 11), 18 atoms in the conventional cell
Cell: a = 5.495 Å, b = 11.091 Å, c = 6.003 Å, β = 97.28 °
S ×2; neighbours 2 N at 1.60 Å, 1 Cl at 2.09 Å
S ×4; neighbours 2 N at 1.59 Å, 1 Cl at 2.15 Å
N ×2; neighbours 2 S at 1.60 Å
N ×4; neighbours 2 S at 1.59 Å
Cl ×2; neighbours 1 S at 2.09 Å
Cl ×4; neighbours 1 S at 2.15 Å
Volume 60.5 Å³ per formula unit, formation energy 97 kJ/mol

### N5S5Cl
Space group C2/c (No. 15), 44 atoms in the conventional cell
Cell: a = 7.865 Å, b = 14.204 Å, c = 7.039 Å, β = 97.71 °
S ×8; neighbours 2 N at 1.56–1.58 Å
S ×4; neighbours 2 N at 1.58 Å
S ×8; neighbours 2 N at 1.57–1.59 Å
N ×8; neighbours 2 S at 1.56 Å
N ×8; neighbours 2 S at 1.58 Å
N ×4; neighbours 2 S at 1.59 Å
Cl ×4
Volume 194.8 Å³ per formula unit, formation energy 674 kJ/mol